Average K voltages between lowest structures, 0 K (computed, from a machine-learned potential)

| composition without K | step | K per unit of it | voltage against K metal (V) | ± (V) |
| --- | --- | --- | --- | --- |
| Fe4P3O12 | Fe4P3O12 to KFe4P3O12 | 0 to 1 | 3.10 | 0.18 |
| Fe11O17 | KFe11O17 to K3Fe22O34 | 1 to 1.5 | 1.83 | 0.4 |
| LaTiNbO6 | LaTiNbO6 to KLaTiNbO6 | 0 to 1 | 0.93 | 0.14 |
| LiCoO2 | LiCoO2 to KLiCoO2 | 0 to 1 | 0.80 | 0.12 |
| LiMnCPO7 | KLiMnCPO7 to K2LiMnCPO7 | 1 to 2 | 3.12 | 0.15 |
| LiMnHP3O10 | LiMnHP3O10 to KLiMnHP3O10 | 0 to 1 | 3.95 | 0.17 |


Relaxed crystal structures (±0.03 eV per atom)

Cu5Sc5O13
Space group P1 (No. 1), 23 atoms in the conventional cell
Cell: a = 5.741 Å, b = 5.948 Å, c = 8.702 Å, α = 102.49 °, β = 109.09 °, γ = 99.00 °
Sc ×1 at 0.1890 0.4519 0.8864
Sc ×1 at 0.6056 0.5097 0.7050
Sc ×1 at 0.9986 0.5122 0.5052
Sc ×1 at 0.4079 0.5495 0.3084
Sc ×1 at 0.7971 0.4577 0.0930
Cu ×1 at 0.3950 0.9961 0.8320
Cu ×1 at 0.7975 0.0055 0.5923
Cu ×1 at 0.2086 0.0108 0.3884
Cu ×1 at 0.6017 0.9976 0.2021
Cu ×1 at 0.9902 0.9976 0.9851
O ×1 at 0.0694 0.0538 0.7970
O ×1 at 0.9276 0.6612 0.9378
O ×1 at 0.5037 0.3216 0.8543
O ×1 at 0.8695 0.3328 0.6501
O ×1 at 0.3113 0.6655 0.7371
O ×1 at 0.7175 0.6790 0.5444
O ×1 at 0.2764 0.3351 0.4600
O ×1 at 0.5184 0.9490 0.3801
O ×1 at 0.0808 0.6870 0.3345
O ×1 at 0.6737 0.3262 0.2781
O ×1 at 0.6968 0.0484 0.0331
O ×1 at 0.1206 0.3353 0.0852
O ×1 at 0.5239 0.6697 0.1212
Volume 265.7 Å³ per formula unit, formation energy −56.20 eV per formula unit

Mn5Se8O24
Space group P-1 (No. 2), 74 atoms in the conventional cell
Cell: a = 7.960 Å, b = 9.787 Å, c = 14.740 Å, α = 97.12 °, β = 95.57 °, γ = 107.23 °
Mn ×2 at 0.2496 0.9799 0.2440
Mn ×2 at 0.2463 0.4674 0.2411
Mn ×2 at 0.5351 0.7425 0.2108
Mn ×2 at 0.8886 0.6432 0.2117
Mn ×2 at 0.0530 0.7983 0.7355
Se ×2 at 0.4987 0.4206 0.0972
Se ×2 at 0.5761 0.0309 0.1176
Se ×2 at 0.0616 0.1546 0.0937
Se ×2 at 0.1557 0.6818 0.0818
Se ×2 at 0.5742 0.2151 0.6159
Se ×2 at 0.6765 0.7454 0.5939
Se ×2 at 0.0388 0.4949 0.6263
Se ×2 at 0.0916 0.0821 0.6347
O ×2 at 0.3879 0.3691 0.1884
O ×2 at 0.3029 0.6153 0.1532
O ×2 at 0.7119 0.0922 0.2186
O ×2 at 0.3806 0.0414 0.1469
O ×2 at 0.6262 0.6022 0.1500
O ×2 at 0.5434 0.8457 0.1121
O ×2 at 0.6508 0.3424 0.1014
O ×2 at 0.1122 0.8002 0.1655
O ×2 at 0.0453 0.0711 0.1939
O ×2 at 0.0067 0.2974 0.1610
O ×2 at 0.9663 0.5562 0.0840
O ×2 at 0.1255 0.9261 0.9729
O ×2 at 0.6170 0.8555 0.6747
O ×2 at 0.5582 0.1305 0.7161
O ×2 at 0.5211 0.3565 0.6848
O ×2 at 0.4983 0.6112 0.5676
O ×2 at 0.9035 0.4337 0.7099
O ×2 at 0.8245 0.6740 0.6765
O ×2 at 0.6095 0.8786 0.4492
O ×2 at 0.2188 0.1700 0.7405
O ×2 at 0.8960 0.0965 0.6635
O ×2 at 0.1553 0.6653 0.6808
O ×2 at 0.0690 0.9047 0.6349
O ×2 at 0.1729 0.4016 0.6530
Volume 538.7 Å³ per formula unit, formation energy −44.17 eV per formula unit

KO2
Space group P-1 (No. 2), 12 atoms in the conventional cell
Cell: a = 6.116 Å, b = 6.119 Å, c = 6.137 Å, α = 93.53 °, β = 90.29 °, γ = 92.69 °
K ×1 at 0.0000 0.5000 0.5000
K ×1 at 0.5000 0.0000 0.5000
K ×1 at 0.5000 0.5000 0.0000
K ×1 at 0.0000 0.0000 0.0000
O ×2 at 0.5587 0.9341 0.0577
O ×2 at 0.9349 0.4354 0.9324
O ×2 at 0.0596 0.0652 0.4371
O ×2 at 0.4327 0.5568 0.5652
Volume 57.2 Å³ per formula unit, formation energy −2.74 eV per formula unit


Reactions of TiO2 with oxides of the alkaline earth metals (±5 kcal/mol)

{"element": "Mg", "reaction": "2 MgO + 3 TiO2 -> Mg2Ti3O8", "energy per formula unit of product (kcal/mol)": "2"}
{"element": "Ca", "reaction": "2 CaO + 3 TiO2 -> Ca2Ti3O8", "energy per formula unit of product (kcal/mol)": "−38"}
{"element": "Ba", "reaction": "2 BaO + 3 TiO2 -> Ba2Ti3O8", "energy per formula unit of product (kcal/mol)": "−14"}


Reactions of Tb2O3 with oxides of group 13 (±8 kJ/mol)

- B: reaction B2O3 + Tb2O3 ⟶ 2 TbBO3, reaction energy per formula unit formed -40 kJ/mol
- Al: reaction Al2O3 + Tb2O3 ⟶ 2 TbAlO3, reaction energy per formula unit formed -32 kJ/mol
- Ga: reaction Ga2O3 + Tb2O3 ⟶ 2 TbGaO3, reaction energy per formula unit formed -20 kJ/mol
- In: reaction In2O3 + Tb2O3 ⟶ 2 TbInO3, reaction energy per formula unit formed 5 kJ/mol


AO2 in I4/m (No. 87): A = V, Mn, Fe and Ni (±0.03 eV/atom)

compound  a (Å)  c (Å)  A–O distance (Å)  formation energy (eV/atom)
VO2       9.760  2.959  1.76              -2.390
MnO2      9.708  2.851  1.88              -1.811
FeO2      9.578  2.840  1.84              -1.214
NiO2      9.418  2.813  1.83              -0.733


Reactions of H2O with oxides of group 3 (±0.13 eV)

| element | reaction | energy per formula unit of product (eV) |
| --- | --- | --- |
| Sc | Sc2O3 + H2O = 2 ScHO2 | -0.07 |
| Y | Y2O3 + H2O = 2 YHO2 | -0.22 |
| La | La2O3 + H2O = 2 LaHO2 | -0.34 |


Reactions of Nb2O5 with oxides of the alkali metals (±19 kJ/mol)

- Li: reaction Li2O + 3 Nb2O5 → 2 LiNb3O8, reaction energy per formula unit formed -95 kJ/mol, change in volume -0.7 %
- Na: reaction Na2O + 3 Nb2O5 → 2 NaNb3O8, reaction energy per formula unit formed -158 kJ/mol, change in volume -9.3 %
- K: reaction K2O + 3 Nb2O5 → 2 KNb3O8, reaction energy per formula unit formed -204 kJ/mol, change in volume 13.9 %


Relaxed crystal structures (±0.7 kcal/mol per atom)

KNaHf4P6O24
Space group R-3 (No. 148), 108 atoms in the conventional cell
Cell: a = 8.736 Å, c = 23.239 Å
K ×3 at 0.3333 0.6667 0.6667; neighbours 6 O at 2.72 Å
Na ×3 at 0.6667 0.3333 0.8333; neighbours 6 O at 2.62 Å
Hf ×6 at 0.6667 0.3333 0.6862; neighbours 6 O at 2.04–2.07 Å
Hf ×6 at 0.0000 0.0000 0.8520; neighbours 6 O at 2.03–2.07 Å
P ×18 at 0.6216 0.6639 0.9162; neighbours 4 O at 1.52 Å
O ×18 at 0.5367 0.6864 0.9706; neighbours 1 P at 1.53 Å, 1 Hf at 2.04 Å
O ×18 at 0.9594 0.7910 0.8025; neighbours 1 P at 1.52 Å, 1 Hf at 2.03 Å
O ×18 at 0.7975 0.8337 0.9067; neighbours 1 P at 1.53 Å, 1 Hf at 2.07 Å, 1 K at 2.72 Å
O ×18 at 0.8420 0.5212 0.7435; neighbours 1 P at 1.53 Å, 1 Hf at 2.07 Å, 1 Na at 2.62 Å
Volume 511.9 Å³ per formula unit, formation energy -2564 kcal/mol

BaCoNdFeO6
Space group P4mm (No. 99), 10 atoms in the conventional cell
Cell: a = 3.853 Å, c = 7.681 Å
Ba ×1 at 0.5000 0.5000 0.9958; neighbours 12 O at 2.72–2.87 Å
Nd ×1 at 0.5000 0.5000 0.5058; neighbours 12 O at 2.55–2.72 Å
Fe ×1 at 0.0000 0.0000 0.2533; neighbours 6 O at 1.92–1.94 Å
Co ×1 at 0.0000 0.0000 0.7484; neighbours 6 O at 1.88–1.94 Å
O ×1 at 0.0000 0.0000 0.0003; neighbours 1 Co at 1.93 Å, 1 Fe at 1.94 Å, 4 Ba at 2.72 Å
O ×2 at 0.5000 0.0000 0.7238; neighbours 2 Co at 1.94 Å, 2 Nd at 2.55 Å, 2 Ba at 2.84 Å
O ×2 at 0.5000 0.0000 0.2726; neighbours 2 Fe at 1.93 Å, 2 Nd at 2.63 Å, 2 Ba at 2.87 Å
O ×1 at 0.0000 0.0000 0.5038; neighbours 1 Co at 1.88 Å, 1 Fe at 1.92 Å, 4 Nd at 2.72 Å
Volume 114.0 Å³ per formula unit, formation energy -545 kcal/mol


Relaxed crystal structures (±0.03 eV per atom)

### Ba2YTi3O8
Space group P4/mmm (No. 123), 14 atoms in the conventional cell
Cell: a = 3.947 Å, c = 11.365 Å
Ba ×2 at 0.5000 0.5000 0.1710; neighbours 12 O at 2.77–3.01 Å
Y ×1 at 0.5000 0.5000 0.5000; neighbours 8 O at 2.45 Å
Ti ×2 at 0.0000 0.0000 0.3556; neighbours 5 O at 1.98 Å
Ti ×1 at 0.0000 0.0000 0.0000; neighbours 6 O at 1.97–2.05 Å
O ×4 at 0.0000 0.5000 0.3715; neighbours 2 Ti at 1.98 Å, 2 Y at 2.45 Å, 2 Ba at 3.01 Å
O ×2 at 0.5000 0.0000 0.0000; neighbours 2 Ti at 1.97 Å, 4 Ba at 2.77 Å
O ×2 at 0.0000 0.0000 0.1804; neighbours 2 Ti at 1.99–2.05 Å, 4 Ba at 2.79 Å
Volume 177.0 Å³ per formula unit, formation energy -46.75 eV per formula unit
Same arrangement of atoms: Ba2Ni3YO8, Ba2Cu3YO8, Ba2YMn3O8, Ag3Ba2YO8

### FeP2O7
Space group P2_1 (No. 4), 20 atoms in the conventional cell
Cell: a = 4.741 Å, b = 7.677 Å, c = 6.778 Å, β = 104.86 °
Fe ×2 at 0.2177 0.0101 0.2286; neighbours 6 O at 1.84–2.02 Å
P ×2 at 0.7855 0.7780 0.4008; neighbours 4 O at 1.50–1.59 Å
P ×2 at 0.5996 0.1854 0.9851; neighbours 4 O at 1.49–1.58 Å
O ×2 at 0.6035 0.9350 0.4129; neighbours 1 P at 1.50 Å, 1 Fe at 2.02 Å
O ×2 at 0.0656 0.8203 0.3353; neighbours 1 P at 1.54 Å, 1 Fe at 1.85 Å
O ×2 at 0.8845 0.6693 0.5919; neighbours 1 P at 1.51 Å, 1 Fe at 1.87 Å
O ×2 at 0.8286 0.0486 0.0318; neighbours 1 P at 1.49 Å, 1 Fe at 2.00 Å
O ×2 at 0.7109 0.3711 0.9851; neighbours 1 P at 1.52 Å, 1 Fe at 1.90 Å
O ×2 at 0.6017 0.6913 0.8671; neighbours 1 P at 1.55 Å, 1 Fe at 1.84 Å
O ×2 at 0.6018 0.6458 0.2355; neighbours 2 P at 1.58 Å
Volume 119.2 Å³ per formula unit, formation energy -20.27 eV per formula unit


Relaxed crystal structures (±0.03 eV/atom)

Co3O2F4
Space group C2 (No. 5), 36 atoms in the conventional cell
Cell: a = 9.090 Å, b = 6.251 Å, c = 7.392 Å, β = 113.33 °
Co ×4; neighbours 3 O at 1.90–1.95 Å, 3 F at 2.05–2.11 Å
Co ×4; neighbours 1 O at 1.75 Å, 5 F at 1.98–2.02 Å
Co ×2; neighbours 2 O at 2.01 Å, 4 F at 2.03–2.06 Å
Co ×2; neighbours 2 O at 1.79–1.88 Å, 4 F at 2.03 Å
O ×4; neighbours 3 Co at 1.75–2.01 Å
O ×2; neighbours 3 Co at 1.79–1.95 Å
O ×2; neighbours 3 Co at 1.88–1.90 Å
F ×4; neighbours 3 Co at 1.98–2.11 Å
F ×4; neighbours 3 Co at 2.02–2.08 Å
F ×4; neighbours 3 Co at 2.01–2.04 Å
F ×4; neighbours 3 Co at 2.01–2.05 Å
Volume 96.4 Å³ per formula unit, formation energy -1.783 eV/atom

Ag2Mn2FeP3O12
Space group P1 (No. 1), 40 atoms in the conventional cell
Cell: a = 7.833 Å, b = 7.855 Å, c = 10.447 Å, α = 100.46 °, β = 103.91 °, γ = 106.00 °
Mn ×1; neighbours 6 O at 1.87–2.39 Å
Mn ×1; neighbours 6 O at 2.12–2.69 Å
Mn ×1; neighbours 6 O at 1.89–2.34 Å
Mn ×1; neighbours 4 O at 1.97–2.11 Å
Fe ×1; neighbours 5 O at 1.84–2.17 Å
Fe ×1; neighbours 5 O at 1.85–2.18 Å
Ag ×1; neighbours 2 O at 2.18 Å
Ag ×1; neighbours 2 O at 2.11–2.56 Å, 1 P at 2.29 Å
Ag ×1; neighbours 4 O at 2.17–2.72 Å
Ag ×1; neighbours 2 O at 2.22–2.42 Å, 1 P at 2.33 Å
P ×1; neighbours 2 O at 1.53 Å
P ×1; neighbours 4 O at 1.51–1.59 Å
P ×1; neighbours 2 O at 1.52 Å
P ×1; neighbours 3 O at 1.50–1.74 Å, 1 Ag at 2.33 Å
P ×1; neighbours 4 O at 1.50–1.62 Å
P ×1; neighbours 3 O at 1.52–1.71 Å, 1 Ag at 2.29 Å
O ×1; neighbours 1 P at 1.59 Å, 2 Mn at 1.97–2.25 Å
O ×1; neighbours 1 Fe at 1.84 Å, 1 Mn at 1.89 Å, 1 Ag at 2.18 Å
O ×1; neighbours 1 P at 1.53 Å, 1 Fe at 1.95 Å
O ×1; neighbours 1 O at 1.33 Å, 2 Mn at 2.30–2.69 Å, 1 Ag at 2.56 Å
O ×1; neighbours 1 P at 1.52 Å, 1 Mn at 2.01 Å
O ×1; neighbours 1 O at 1.33 Å, 1 Mn at 2.13 Å
O ×1; neighbours 1 O at 1.32 Å, 1 Mn at 2.12 Å
O ×1; neighbours 1 P at 1.51 Å, 1 Mn at 2.09 Å
O ×1; neighbours 1 O at 1.32 Å, 1 Mn at 2.34 Å, 1 Ag at 2.42 Å
O ×1; neighbours 2 P at 1.62–1.71 Å
O ×1; neighbours 1 P at 1.54 Å, 1 Fe at 1.95 Å
O ×1; neighbours 1 Fe at 1.85 Å, 1 Mn at 1.89 Å, 1 Ag at 2.18 Å
O ×1; neighbours 1 Mn at 1.87 Å, 1 Fe at 1.97 Å, 2 Ag at 2.11–2.17 Å
O ×1; neighbours 1 P at 1.52 Å, 2 Mn at 2.17–2.39 Å
O ×1; neighbours 1 P at 1.59 Å, 2 Mn at 1.97–2.14 Å
O ×1; neighbours 1 P at 1.57 Å, 1 Fe at 2.10 Å, 1 Mn at 2.11 Å, 1 Ag at 2.72 Å
O ×1; neighbours 1 P at 1.51 Å, 1 Fe at 2.17 Å
O ×1; neighbours 1 P at 1.52 Å, 1 Mn at 1.97 Å
O ×1; neighbours 1 P at 1.53 Å, 1 Mn at 1.97 Å
O ×1; neighbours 1 P at 1.50 Å, 1 Fe at 2.18 Å
O ×1; neighbours 1 P at 1.59 Å, 1 Fe at 2.03 Å, 1 Mn at 2.06 Å
O ×1; neighbours 1 P at 1.50 Å, 1 Mn at 2.21 Å, 1 Ag at 2.62 Å
O ×1; neighbours 1 Mn at 1.89 Å, 1 Fe at 1.94 Å, 2 Ag at 2.18–2.22 Å
O ×1; neighbours 2 P at 1.60–1.74 Å
Volume 289.1 Å³ per formula unit, formation energy -1.472 eV/atom